M2Nb3Ge4 in Pnma (No. 62): M = Gd, Tb, Dy, Ho and Er (computed, from a machine-learned potential, ±0.05 eV/atom)

- Gd2Nb3Ge4: a 6.998 Å, b 13.518 Å, c 7.164 Å, volume per formula unit 169.4 Å³, M–Ge distance 2.87 Å, formation energy -0.829 eV/atom
- Tb2Nb3Ge4: a 6.976 Å, b 13.480 Å, c 7.140 Å, volume per formula unit 167.8 Å³, M–Ge distance 2.85 Å, formation energy -0.841 eV/atom
- Dy2Nb3Ge4: a 6.958 Å, b 13.456 Å, c 7.122 Å, volume per formula unit 166.7 Å³, M–Ge distance 2.84 Å, formation energy -0.845 eV/atom
- Ho2Nb3Ge4: a 6.945 Å, b 13.434 Å, c 7.109 Å, volume per formula unit 165.8 Å³, M–Ge distance 2.83 Å, formation energy -0.847 eV/atom
- Er2Nb3Ge4: a 6.930 Å, b 13.412 Å, c 7.095 Å, volume per formula unit 164.8 Å³, M–Ge distance 2.83 Å, formation energy -0.846 eV/atom